Sr2Cu2TBi2O8 in C2/m (No. 12): T = Pr, Nd, Tb, Er and Lu (computed, from a machine-learned potential, ±0.03 eV/atom)

| compound | a (Å) | b (Å) | c (Å) | β (°) | volume per formula unit (Å³) | T–O distance (Å) | formation energy (eV/atom) |
| --- | --- | --- | --- | --- | --- | --- | --- |
| Sr2Cu2PrBi2O8 | 30.118 | 3.822 | 3.844 | 94.8 | 220.4 | 2.47 | −2.009 |
| Sr2Cu2NdBi2O8 | 30.090 | 3.818 | 3.837 | 94.8 | 219.6 | 2.45 | −2.013 |
| Sr2Cu2TbBi2O8 | 29.973 | 3.802 | 3.809 | 94.7 | 216.3 | 2.40 | −2.025 |
| Sr2Cu2ErBi2O8 | 29.930 | 3.793 | 3.794 | 94.7 | 214.6 | 2.38 | −2.034 |
| Sr2Cu2LuBi2O8 | 29.902 | 3.784 | 3.780 | 94.7 | 213.2 | 2.36 | −2.028 |